Relaxed crystal structure (computed, from a machine-learned potential, ±0.04 eV per atom)

### UBr5
Space group P-1 (No. 2), 12 atoms in the conventional cell
Cell: a = 6.608 Å, b = 7.304 Å, c = 10.044 Å, α = 108.46 °, β = 90.58 °, γ = 116.18 °
U ×2; neighbours 6 Br at 2.61–2.85 Å
Br ×2; neighbours 1 U at 2.61 Å
Br ×2; neighbours 2 U at 2.85 Å
Br ×2; neighbours 1 U at 2.62 Å
Br ×2; neighbours 1 U at 2.62 Å
Br ×2; neighbours 1 U at 2.61 Å
Volume 203.1 Å³ per formula unit, formation energy -8.21 eV per formula unit

* * *

Relaxed crystal structure (±0.03 eV/atom)

NaBa2MnO6
Space group Cm (No. 8), 20 atoms in the conventional cell
Cell: a = 8.119 Å, b = 8.255 Å, c = 5.700 Å, β = 134.39 °
Ba ×4 at 0.5064 0.2511 0.5041; neighbours 12 O at 2.74–3.09 Å
Na ×2 at 0.5055 0.0000 0.0046; neighbours 6 O at 2.22–2.33 Å
Mn ×2 at 0.0369 0.0000 0.0258; neighbours 6 O at 1.69–2.05 Å
O ×2 at 0.2141 0.0000 0.9663; neighbours 1 Mn at 1.69 Å, 1 Na at 2.22 Å, 4 Ba at 2.79–3.02 Å
O ×2 at 0.7474 0.0000 0.9423; neighbours 1 Mn at 2.05 Å, 1 Na at 2.23 Å, 4 Ba at 2.74–3.08 Å
O ×4 at 0.5074 0.7184 0.0185; neighbours 1 Mn at 1.81 Å, 1 Na at 2.33 Å, 4 Ba at 2.79–2.94 Å
O ×2 at 0.2137 0.0000 0.4500; neighbours 1 Mn at 1.75 Å, 1 Na at 2.26 Å, 4 Ba at 2.81–3.00 Å
O ×2 at 0.7546 0.0000 0.5658; neighbours 1 Mn at 1.93 Å, 1 Na at 2.30 Å, 4 Ba at 2.74–3.09 Å
Volume 136.5 Å³ per formula unit, formation energy -2.020 eV/atom